# Crystal structures (calculated, ±5 kJ/mol per atom)

CeBi
Space group Pm-3m (No. 221), 2 atoms in the conventional cell
Cell: a = 3.940 Å
Ce ×1 at 0.5000 0.5000 0.5000; neighbours 8 Bi at 3.41 Å, 6 Ce at 3.94 Å
Bi ×1 at 0.0000 0.0000 0.0000; neighbours 8 Ce at 3.41 Å
Volume 61.2 Å³ per formula unit, formation energy -187 kJ/mol
Same arrangement of atoms: TmTl, BaHg, CaNi, MnHg

---

Fe10O9F11
Space group Pm (No. 6), 30 atoms in the conventional cell
Cell: a = 4.627 Å, b = 15.190 Å, c = 4.633 Å, β = 91.65 °
Fe ×2 at 0.0225 0.7923 0.0438; neighbours 2 O at 1.85–1.87 Å, 4 F at 2.01–2.07 Å
Fe ×1 at 0.9865 0.0000 0.9885; neighbours 2 O at 1.90–1.95 Å, 4 F at 2.06 Å
Fe ×2 at 0.9502 0.4018 0.9978; neighbours 3 O at 1.87–1.91 Å, 3 F at 2.06–2.15 Å
Fe ×2 at 0.4815 0.9066 0.4909; neighbours 3 O at 1.90–1.94 Å, 3 F at 2.03–2.16 Å
Fe ×2 at 0.5269 0.2988 0.4801; neighbours 3 O at 1.89–1.93 Å, 3 F at 2.05–2.14 Å
Fe ×1 at 0.5365 0.5000 0.5008; neighbours 3 O at 1.89 Å, 3 F at 2.11 Å
O ×2 at 0.8092 0.3004 0.1944; neighbours 3 Fe at 1.87–1.91 Å
O ×1 at 0.7961 0.5000 0.1895; neighbours 3 Fe at 1.89–1.90 Å
O ×1 at 0.6891 0.0000 0.6955; neighbours 3 Fe at 1.90–1.94 Å
O ×2 at 0.6861 0.3980 0.6852; neighbours 3 Fe at 1.87–1.92 Å
O ×2 at 0.3175 0.8006 0.3203; neighbours 3 Fe at 1.85–1.94 Å
O ×1 at 0.2850 0.0000 0.2940; neighbours 3 Fe at 1.90–1.95 Å
F ×2 at 0.8026 0.8954 0.1996; neighbours 3 Fe at 2.01–2.06 Å
F ×2 at 0.7160 0.8021 0.7096; neighbours 3 Fe at 2.05–2.16 Å
F ×2 at 0.2969 0.4005 0.2867; neighbours 3 Fe at 2.06–2.11 Å
F ×2 at 0.1948 0.8939 0.8114; neighbours 3 Fe at 2.03–2.06 Å
F ×2 at 0.2043 0.3009 0.8010; neighbours 3 Fe at 2.01–2.15 Å
F ×1 at 0.1898 0.5000 0.7902; neighbours 3 Fe at 2.11 Å
Volume 325.5 Å³ per formula unit, formation energy -6132 kJ/mol